# QSn2Br5 (I4/mcm), Q = K, Rb and Cs (calculated, machine-learned potential, ±3 kJ/mol per atom)

compound	a (Å)	c (Å)	volume per formula unit (Å³)	energy of formation (kJ/mol)
KSn2Br5	8.253	14.233	242.3	-885
RbSn2Br5	8.317	14.494	250.6	-900
CsSn2Br5	8.394	15.066	265.4	-917

---

# ESr3 (Pm-3m), E = K, Rb and Cs (±1.2 kcal/mol per atom)

| compound | a (Å) | volume per formula unit (Å³) | E–Sr distance (Å) | energy of formation (kcal/mol) |
| --- | --- | --- | --- | --- |
| KSr3 | 6.124 | 229.7 | 4.33 | 9 |
| RbSr3 | 6.224 | 241.1 | 4.40 | 12 |
| CsSr3 | 6.303 | 250.4 | 4.46 | 14 |

---

# SrMg14M (Amm2), M = Ti, V, Cr and Mn (±0.05 eV/atom)

| compound | a (Å) | b (Å) | c (Å) | volume per formula unit (Å³) | formation energy from the elements (eV/atom) |
| --- | --- | --- | --- | --- | --- |
| SrMg14Ti | 10.374 | 6.497 | 11.367 | 383.1 | 0.104 |
| SrMg14V | 10.395 | 6.404 | 11.423 | 380.2 | 0.131 |
| SrMg14Cr | 10.396 | 6.407 | 11.465 | 381.8 | 0.111 |
| SrMg14Mn | 10.391 | 6.436 | 11.452 | 383.0 | 0.073 |